## Relaxed crystal structures (computed, ±5 kJ/mol per atom)

### CsAgBr2
Space group P4/nmm (No. 129), 8 atoms in the conventional cell, origin choice 2
Cell: a = 5.211 Å, c = 10.088 Å
Cs ×2 at 0.7500 0.7500 0.7109; neighbours 9 Br at 3.54–3.91 Å
Ag ×2 at 0.7500 0.7500 0.1025; neighbours 5 Br at 2.60–2.80 Å
Br ×2 at 0.2500 0.7500 0.0000; neighbours 4 Ag at 2.80 Å, 4 Cs at 3.91 Å
Br ×2 at 0.7500 0.7500 0.3604; neighbours 1 Ag at 2.60 Å, 5 Cs at 3.54–3.75 Å
Volume 137.0 Å³ per formula unit, formation energy −498 kJ/mol
Same arrangement of atoms: CsLiBr2, CsAgCl2, CsLiCl2

---

### CsAgBr2
Space group Cmcm (No. 63), 16 atoms in the conventional cell
Cell: a = 4.476 Å, b = 19.864 Å, c = 5.863 Å
Cs ×4 at 0.0000 0.9177 0.2500; neighbours 8 Br at 3.56–3.73 Å
Ag ×4 at 0.5000 0.7994 0.7500; neighbours 5 Br at 2.63–2.96 Å
Br ×4 at 0.0000 0.5682 0.2500; neighbours 1 Ag at 2.63 Å, 6 Cs at 3.70–3.73 Å
Br ×4 at 0.0000 0.7219 0.7500; neighbours 4 Ag at 2.72–2.96 Å, 2 Cs at 3.56 Å
Volume 130.3 Å³ per formula unit, formation energy −500 kJ/mol

---

### Cs2AgInBr6
Space group Fm-3m (No. 225), 40 atoms in the conventional cell
Cell: a = 10.900 Å
Cs ×8 at 0.2500 0.7500 0.2500; neighbours 12 Br at 3.85 Å
In ×4 at 0.0000 0.5000 0.5000; neighbours 6 Br at 2.65 Å
Ag ×4 at 0.0000 0.5000 0.0000; neighbours 6 Br at 2.80 Å
Br ×24 at 0.2434 0.0000 0.0000; neighbours 1 In at 2.65 Å, 1 Ag at 2.80 Å, 4 Cs at 3.85 Å
Volume 323.7 Å³ per formula unit, formation energy −1324 kJ/mol
Same arrangement of atoms: Cs2HgGaI6, K2NaAuBr6, Rb2AgDyCl6, Cs2KTaBr6

---

### Cs2AgSbBr6
Space group Fm-3m (No. 225), 40 atoms in the conventional cell
Cell: a = 11.080 Å
Cs ×8 at 0.7500 0.7500 0.7500; neighbours 12 Br at 3.92 Å
Ag ×4 at 0.0000 0.0000 0.5000; neighbours 6 Br at 2.78 Å
Sb ×4 at 0.5000 0.5000 0.0000; neighbours 6 Br at 2.76 Å
Br ×24 at 0.7495 0.0000 0.5000; neighbours 1 Sb at 2.76 Å, 1 Ag at 2.78 Å, 4 Cs at 3.92 Å
Volume 340.1 Å³ per formula unit, formation energy −1186 kJ/mol
Same arrangement of atoms: Cs2InBiBr6, Sr2GdReO6, Ba2CoMoO6, Rb2TlHgF6

---

### AgH3NBr
Space group P2_1/m (No. 11), 12 atoms in the conventional cell
Cell: a = 4.184 Å, b = 5.857 Å, c = 6.708 Å, β = 96.85 °
Ag ×2 at 0.1702 0.7500 0.5301; neighbours 1 N at 2.18 Å, 4 Br at 2.52–3.41 Å
H ×2 at 0.1305 0.7500 0.9324; neighbours 1 N at 1.02 Å
H ×4 at 0.8179 0.8898 0.8220; neighbours 1 N at 1.02 Å
Br ×2 at 0.5377 0.7500 0.2589; neighbours 4 Ag at 2.52–3.41 Å
N ×2 at 0.9592 0.7500 0.8113; neighbours 3 H at 1.02 Å, 1 Ag at 2.18 Å
Volume 81.6 Å³ per formula unit, formation energy −229 kJ/mol

---

### AgH36N9S8Br2O12
Space group Cc (No. 9), 272 atoms in the conventional cell
Cell: a = 16.519 Å, b = 18.534 Å, c = 12.380 Å, β = 131.67 °
Ag: neighbours 4 S at 2.57–2.60 Å
H: neighbours 1 N at 1.02 Å
S: neighbours 1 S at 2.00 Å, 0 to 1 Ag at 2.57–2.60 Å, 0 to 3 O at 1.46–1.48 Å
N: neighbours 4 H at 1.02 Å
O: neighbours 1 S at 1.46–1.48 Å
Volume 707.9 Å³ per formula unit, formation energy −4690 kJ/mol

---

### Ag2Hg3P4Br3
Space group C2 (No. 5), 48 atoms in the conventional cell
Cell: a = 12.219 Å, b = 10.867 Å, c = 8.638 Å, β = 103.84 °
Ag ×4 at 0.7517 0.2516 0.0042; neighbours 2 P at 2.50 Å, 4 Br at 2.98–3.16 Å
Ag ×4 at 0.8440 0.5023 0.1992; neighbours 1 P at 2.61 Å, 3 Br at 2.70–2.73 Å
Hg ×4 at 0.0464 0.8185 0.2676; neighbours 2 P at 2.42 Å, 3 Br at 3.08–3.38 Å
Hg ×4 at 0.0475 0.1849 0.2672; neighbours 2 P at 2.42 Å, 3 Br at 3.09–3.38 Å
Hg ×4 at 0.7495 0.5017 0.6044; neighbours 2 P at 2.42 Å, 4 Br at 3.37–3.42 Å
P ×4 at 0.5625 0.5019 0.4296; neighbours 1 P at 2.17 Å, 3 Hg at 2.42 Å
P ×4 at 0.0830 0.6648 0.0832; neighbours 2 P at 2.19–2.21 Å, 1 Hg at 2.42 Å, 1 Ag at 2.50 Å
P ×4 at 0.0832 0.3390 0.0828; neighbours 2 P at 2.19–2.21 Å, 1 Hg at 2.42 Å, 1 Ag at 2.50 Å
P ×4 at 0.9386 0.5018 0.7737; neighbours 2 P at 2.21 Å, 1 Hg at 2.42 Å, 1 Ag at 2.61 Å
Br ×4 at 0.6453 0.5019 0.9715; neighbours 3 Ag at 2.73–3.00 Å, 2 Hg at 3.38 Å
Br ×4 at 0.8405 0.7111 0.3667; neighbours 2 Ag at 2.70–3.16 Å, 4 Hg at 3.08–3.42 Å
Br ×4 at 0.8407 0.2928 0.3665; neighbours 2 Ag at 2.70–3.09 Å, 4 Hg at 3.09–3.42 Å
Volume 278.4 Å³ per formula unit, formation energy −326 kJ/mol

---

### Ag2Hg7P8Br6
Space group C2/m (No. 12), 46 atoms in the conventional cell
Cell: a = 12.860 Å, b = 10.913 Å, c = 8.030 Å, β = 101.03 °
Ag ×4 at 0.2500 0.7500 0.0000; neighbours 2 P at 2.58 Å, 4 Br at 2.93–3.03 Å
Hg ×8 at 0.4497 0.8173 0.7357; neighbours 2 P at 2.39–2.41 Å, 3 Br at 3.11–3.43 Å
Hg ×4 at 0.7261 0.0000 0.6328; neighbours 2 P at 2.39–2.41 Å, 3 Br at 2.98–3.34 Å
Hg ×2 at 0.0000 0.0000 0.5000; neighbours 2 P at 2.49 Å, 4 Br at 3.08 Å
P ×8 at 0.5811 0.6560 0.0753; neighbours 2 P at 2.19 Å, 1 Hg at 2.41 Å, 1 Ag at 2.58 Å
P ×4 at 0.0870 0.0000 0.2488; neighbours 2 P at 2.19 Å, 2 Hg at 2.41–2.49 Å
P ×4 at 0.4364 0.0000 0.5694; neighbours 1 P at 2.15 Å, 3 Hg at 2.39 Å
Br ×8 at 0.6544 0.7065 0.6430; neighbours 1 Ag at 2.93 Å, 4 Hg at 3.08–3.34 Å
Br ×4 at 0.6455 0.0000 0.9568; neighbours 3 Hg at 2.98–3.43 Å, 2 Ag at 3.03 Å
Volume 553.0 Å³ per formula unit, formation energy −639 kJ/mol